Mixtures of solids and their lowest-energy products at 0 K (calculated)

ZnTe + CdTe: no products of lower energy found
3 MoCl4 + 4 Lu = 3 Mo + 4 LuCl3   −25.13 ± 0.4 eV
CCl4 + EuCl3: no products of lower energy found
SbI3 + PdI2: no products of lower energy found
Co2S3 + Na2S: no products of lower energy found
3 RuSe2 + 4 Pu = 3 Ru + 2 Pu2Se3   −14.66 ± 0.5 eV
AcBr3 + Mg: no products of lower energy found
CuF2 + Pb = Cu + PbF2   −1.37 ± 0.08 eV
Pr2S3 + Zn: no products of lower energy found
3 RuSe2 + 4 Ti = 3 Ru + 2 Ti2Se3   −8.29 ± 0.5 eV